## Crystal structures (calculated, ±0.03 eV per atom)

### LiSm2SO2
Space group P3m1 (No. 156), 6 atoms in the conventional cell
Cell: a = 3.971 Å, c = 7.410 Å
Li ×1 at 0.0000 0.0000 0.9139; neighbours 1 O at 1.96 Å, 3 S at 2.36 Å
Sm ×1 at 0.0000 0.0000 0.3021; neighbours 4 O at 2.37–2.58 Å, 3 S at 3.27 Å
Sm ×1 at 0.3333 0.6667 0.6820; neighbours 4 O at 2.21–2.31 Å, 3 S at 3.23 Å
S ×1 at 0.6667 0.3333 0.9883; neighbours 3 Li at 2.36 Å, 6 Sm at 3.23–3.27 Å
O ×1 at 0.0000 0.0000 0.6496; neighbours 1 Li at 1.96 Å, 4 Sm at 2.31–2.58 Å
O ×1 at 0.3333 0.6667 0.3841; neighbours 4 Sm at 2.21–2.37 Å
Volume 101.2 Å³ per formula unit, formation energy -16.62 eV per formula unit

---

### LiSn2S3O12
Space group R32 (No. 155), 108 atoms in the conventional cell
Cell: a = 9.114 Å, c = 19.075 Å
Li ×6 at 0.3333 0.6667 0.4239; neighbours 6 O at 2.16–2.21 Å
Sn ×6 at 0.3333 0.6667 0.7463; neighbours 6 O at 2.14–2.24 Å
Sn ×6 at 0.3333 0.6667 0.0774; neighbours 6 O at 2.30–2.53 Å
S ×9 at 0.6667 0.6881 0.8333; neighbours 4 O at 1.45–1.51 Å
S ×9 at 0.6655 0.0000 0.0000; neighbours 4 O at 1.47 Å
O ×18 at 0.8207 0.8618 0.8392; neighbours 1 S at 1.51 Å, 1 Sn at 2.14 Å, 1 Li at 2.16 Å
O ×18 at 0.5016 0.3497 0.0101; neighbours 1 S at 1.47 Å, 1 Li at 2.21 Å, 1 Sn at 2.30 Å
O ×18 at 0.5945 0.6460 0.1027; neighbours 1 S at 1.45 Å, 1 Sn at 2.53 Å
O ×18 at 0.9778 0.7460 0.9372; neighbours 1 S at 1.47 Å, 1 Sn at 2.24 Å
Volume 228.7 Å³ per formula unit, formation energy -29.02 eV per formula unit

---

### LiSnS2O8
Space group Pc (No. 7), 96 atoms in the conventional cell
Cell: a = 9.243 Å, b = 9.169 Å, c = 15.373 Å, β = 90.68 °
Li ×2 at 0.1990 0.6641 0.3724; neighbours 4 O at 1.92–2.00 Å
Li ×2 at 0.2537 0.8400 0.8614; neighbours 5 O at 1.86–2.29 Å
Li ×2 at 0.7663 0.1837 0.1348; neighbours 4 O at 1.87–2.02 Å
Li ×2 at 0.9771 0.5220 0.6124; neighbours 5 O at 1.88–2.39 Å
Sn ×2 at 0.1751 0.8923 0.1205; neighbours 5 O at 2.15–2.69 Å
Sn ×2 at 0.3703 0.3679 0.1380; neighbours 5 O at 2.24–2.75 Å
Sn ×2 at 0.6455 0.8449 0.3630; neighbours 6 O at 2.01–2.04 Å
Sn ×2 at 0.8635 0.3382 0.3989; neighbours 6 O at 2.01–2.05 Å
S ×2 at 0.0410 0.7982 0.7348; neighbours 4 O at 1.44–1.55 Å
S ×2 at 0.1783 0.4019 0.4842; neighbours 4 O at 1.43–1.54 Å
S ×2 at 0.3480 0.8966 0.4700; neighbours 4 O at 1.44–1.52 Å
S ×2 at 0.4033 0.6876 0.2297; neighbours 4 O at 1.45–1.51 Å
S ×2 at 0.5786 0.1761 0.2894; neighbours 4 O at 1.43–1.50 Å
S ×2 at 0.6879 0.4226 0.0133; neighbours 4 O at 1.45–1.49 Å
S ×2 at 0.8676 0.9889 0.9926; neighbours 4 O at 1.44–1.51 Å
S ×2 at 0.8943 0.3604 0.7808; neighbours 4 O at 1.43–1.53 Å
O ×2 at 0.0143 0.4327 0.4798; neighbours 1 S at 1.54 Å, 1 Sn at 2.05 Å, 1 Li at 2.23 Å
O ×2 at 0.9956 0.6839 0.3472; neighbours 1 S at 1.44 Å, 1 Li at 1.92 Å
O ×2 at 0.0271 0.2495 0.3309; neighbours 1 S at 1.55 Å, 1 Sn at 2.02 Å, 1 Li at 2.29 Å
O ×2 at 0.9127 0.8791 0.7109; neighbours 1 S at 1.44 Å, 1 Li at 1.87 Å
O ×2 at 0.2178 0.5357 0.0691; neighbours 1 S at 1.47 Å, 1 Sn at 2.33 Å, 1 Li at 2.39 Å
O ×2 at 0.2015 0.7568 0.9858; neighbours 1 S at 1.47 Å, 1 Li at 2.12 Å, 1 Sn at 2.43 Å
O ×2 at 0.1719 0.8879 0.7368; neighbours 1 S at 1.46 Å, 1 Li at 2.10 Å, 1 Sn at 2.69 Å
O ×2 at 0.2459 0.4669 0.4105; neighbours 1 S at 1.43 Å, 1 Li at 1.95 Å
O ×2 at 0.2796 0.9678 0.3970; neighbours 1 S at 1.44 Å, 1 Li at 1.86 Å
O ×2 at 0.2586 0.6430 0.2534; neighbours 1 S at 1.45 Å, 1 Li at 1.93 Å
O ×2 at 0.3003 0.7459 0.4777; neighbours 1 S at 1.46 Å, 1 Li at 2.00 Å, 1 Sn at 2.75 Å
O ×2 at 0.3273 0.0284 0.0542; neighbours 1 S at 1.48 Å, 1 Sn at 2.15 Å
O ×2 at 0.4835 0.5663 0.1900; neighbours 1 S at 1.47 Å, 1 Sn at 2.24 Å
O ×2 at 0.4800 0.2729 0.8136; neighbours 1 S at 1.51 Å, 1 Sn at 2.01 Å
O ×2 at 0.4426 0.2214 0.3242; neighbours 1 S at 1.43 Å, 1 Li at 1.93 Å
O ×2 at 0.5115 0.9017 0.4602; neighbours 1 S at 1.52 Å, 1 Sn at 2.02 Å
O ×2 at 0.5374 0.4154 0.0375; neighbours 1 S at 1.45 Å, 1 Sn at 2.24 Å
O ×2 at 0.3998 0.1858 0.6714; neighbours 1 S at 1.47 Å, 1 Sn at 2.32 Å
O ×2 at 0.6006 0.2319 0.2019; neighbours 1 S at 1.46 Å, 1 Li at 1.91 Å, 1 Sn at 2.65 Å
O ×2 at 0.5893 0.0129 0.2840; neighbours 1 S at 1.50 Å, 1 Sn at 2.03 Å
O ×2 at 0.7165 0.4268 0.4814; neighbours 1 S at 1.49 Å, 1 Sn at 2.04 Å
O ×2 at 0.7159 0.3236 0.9393; neighbours 1 S at 1.48 Å, 1 Sn at 2.04 Å
O ×2 at 0.6981 0.2232 0.3481; neighbours 1 S at 1.48 Å, 1 Sn at 2.01 Å
O ×2 at 0.7876 0.3855 0.0834; neighbours 1 S at 1.45 Å, 2 Li at 1.99–2.02 Å
O ×2 at 0.7601 0.0310 0.0544; neighbours 1 S at 1.44 Å, 1 Li at 1.87 Å
O ×2 at 0.7708 0.2535 0.7736; neighbours 1 S at 1.51 Å, 1 Sn at 2.02 Å
O ×2 at 0.8732 0.1749 0.4882; neighbours 1 S at 1.50 Å, 1 Sn at 2.03 Å
O ×2 at 0.8211 0.9605 0.4028; neighbours 1 S at 1.51 Å, 1 Sn at 2.03 Å
O ×2 at 0.8269 0.5062 0.8068; neighbours 1 S at 1.53 Å, 1 Sn at 2.04 Å
O ×2 at 0.9505 0.3734 0.6945; neighbours 1 S at 1.43 Å, 1 Li at 1.88 Å
O ×2 at 0.0619 0.6685 0.6825; neighbours 1 S at 1.45 Å, 1 Li at 1.89 Å
O ×2 at 0.0118 0.0417 0.0114; neighbours 1 S at 1.44 Å, 1 Sn at 2.63 Å
Volume 162.8 Å³ per formula unit, formation energy -20.76 eV per formula unit

---

### Li2Sn2S3O12
Space group P-1 (No. 2), 76 atoms in the conventional cell
Cell: a = 8.676 Å, b = 9.326 Å, c = 13.640 Å, α = 89.96 °, β = 88.73 °, γ = 89.82 °
Li ×2 at 0.8115 0.7695 0.1609; neighbours 4 O at 1.88–1.97 Å
Li ×2 at 0.1821 0.2657 0.1668; neighbours 4 O at 1.83–2.00 Å
Li ×2 at 0.6872 0.2702 0.3424; neighbours 4 O at 1.87–1.97 Å
Li ×2 at 0.3179 0.7666 0.3303; neighbours 4 O at 1.83–2.00 Å
Sn ×2 at 0.7421 0.1098 0.0822; neighbours 5 O at 2.16–2.82 Å
Sn ×2 at 0.2503 0.5780 0.1063; neighbours 6 O at 2.22–2.88 Å
Sn ×2 at 0.2475 0.0777 0.3909; neighbours 6 O at 2.22–2.89 Å
Sn ×2 at 0.7550 0.6096 0.4218; neighbours 5 O at 2.16–2.84 Å
S ×2 at 0.5844 0.7299 0.0024; neighbours 4 O at 1.45–1.49 Å
S ×2 at 0.8528 0.4194 0.1470; neighbours 4 O at 1.44–1.54 Å
S ×2 at 0.1385 0.9240 0.1483; neighbours 4 O at 1.45–1.52 Å
S ×2 at 0.6460 0.9205 0.3566; neighbours 4 O at 1.44–1.54 Å
S ×2 at 0.3589 0.4239 0.3486; neighbours 4 O at 1.45–1.52 Å
S ×2 at 0.9161 0.2305 0.4997; neighbours 4 O at 1.46–1.49 Å
O ×2 at 0.8017 0.3551 0.0490; neighbours 1 S at 1.54 Å, 2 Sn at 2.26–2.39 Å
O ×2 at 0.2670 0.8836 0.0759; neighbours 1 S at 1.52 Å, 2 Sn at 2.16–2.88 Å
O ×2 at 0.4909 0.6289 0.0605; neighbours 1 S at 1.47 Å, 1 Sn at 2.22 Å
O ×2 at 0.5093 0.1944 0.0711; neighbours 1 S at 1.48 Å, 1 Sn at 2.17 Å
O ×2 at 0.6599 0.8337 0.0646; neighbours 1 S at 1.45 Å, 1 Li at 1.97 Å, 1 Sn at 2.69 Å
O ×2 at 0.2959 0.3539 0.0529; neighbours 1 S at 1.49 Å, 1 Li at 2.00 Å, 1 Sn at 2.24 Å
O ×2 at 0.9985 0.8552 0.1147; neighbours 1 S at 1.46 Å, 1 Li at 1.91 Å
O ×2 at 0.0201 0.4013 0.1496; neighbours 1 S at 1.46 Å, 1 Li at 1.91 Å, 1 Sn at 2.65 Å
O ×2 at 0.7752 0.3313 0.2209; neighbours 1 S at 1.46 Å, 1 Li at 1.90 Å, 1 Sn at 2.82 Å
O ×2 at 0.1849 0.8688 0.2436; neighbours 1 S at 1.46 Å, 1 Li at 1.92 Å, 1 Sn at 2.86 Å
O ×2 at 0.1213 0.0791 0.1505; neighbours 1 S at 1.45 Å, 1 Li at 1.83 Å
O ×2 at 0.8096 0.5684 0.1517; neighbours 1 S at 1.44 Å, 1 Li at 1.88 Å
O ×2 at 0.6867 0.0698 0.3533; neighbours 1 S at 1.44 Å, 1 Li at 1.87 Å
O ×2 at 0.3742 0.5790 0.3451; neighbours 1 S at 1.45 Å, 1 Li at 1.83 Å
O ×2 at 0.3160 0.3669 0.2533; neighbours 1 S at 1.46 Å, 1 Li at 1.92 Å, 1 Sn at 2.87 Å
O ×2 at 0.7268 0.8340 0.2829; neighbours 1 S at 1.46 Å, 1 Li at 1.90 Å, 1 Sn at 2.84 Å
O ×2 at 0.4987 0.3566 0.3846; neighbours 1 S at 1.46 Å, 1 Li at 1.90 Å
O ×2 at 0.4790 0.9011 0.3519; neighbours 1 S at 1.46 Å, 1 Li at 1.91 Å, 1 Sn at 2.64 Å
O ×2 at 0.8371 0.3346 0.4390; neighbours 1 S at 1.46 Å, 1 Li at 1.97 Å, 1 Sn at 2.67 Å
O ×2 at 0.2005 0.8535 0.4432; neighbours 1 S at 1.49 Å, 1 Li at 2.00 Å, 1 Sn at 2.24 Å
O ×2 at 0.9875 0.6937 0.4285; neighbours 1 S at 1.48 Å, 1 Sn at 2.17 Å
O ×2 at 0.0079 0.1300 0.4398; neighbours 1 S at 1.47 Å, 1 Sn at 2.22 Å
O ×2 at 0.2292 0.3841 0.4202; neighbours 1 S at 1.52 Å, 2 Sn at 2.16–2.89 Å
O ×2 at 0.6953 0.8556 0.4549; neighbours 1 S at 1.54 Å, 2 Sn at 2.26–2.39 Å
Volume 275.8 Å³ per formula unit, formation energy -33.04 eV per formula unit

---

### LiSn2S3O12
Space group P2_1/c (No. 14), 72 atoms in the conventional cell
Cell: a = 8.517 Å, b = 9.251 Å, c = 14.642 Å, β = 119.47 °
Li ×4 at 0.4888 0.7879 0.1894; neighbours 4 O at 1.86–1.99 Å
Sn ×4 at 0.8725 0.5277 0.6224; neighbours 6 O at 2.11–2.56 Å
Sn ×4 at 0.6992 0.9491 0.4094; neighbours 5 O at 2.14–2.93 Å
S ×4 at 0.9106 0.2775 0.4737; neighbours 4 O at 1.45–1.48 Å
S ×4 at 0.2279 0.3824 0.8389; neighbours 4 O at 1.45–1.48 Å
S ×4 at 0.4864 0.1140 0.1132; neighbours 4 O at 1.45–1.51 Å
O ×4 at 0.9782 0.8500 0.5142; neighbours 1 S at 1.47 Å, 1 Sn at 2.29 Å
O ×4 at 0.4073 0.8690 0.9391; neighbours 1 S at 1.45 Å, 1 Sn at 2.56 Å
O ×4 at 0.6389 0.6295 0.1950; neighbours 1 S at 1.45 Å, 1 Li at 1.92 Å
O ×4 at 0.0779 0.6166 0.5983; neighbours 1 S at 1.48 Å, 1 Sn at 2.11 Å
O ×4 at 0.9737 0.3419 0.5787; neighbours 1 S at 1.48 Å, 1 Sn at 2.16 Å
O ×4 at 0.1235 0.2471 0.8186; neighbours 1 S at 1.48 Å, 1 Sn at 2.20 Å
O ×4 at 0.3235 0.4169 0.9526; neighbours 1 S at 1.48 Å, 1 Sn at 2.14 Å
O ×4 at 0.5438 0.9883 0.1823; neighbours 1 S at 1.46 Å, 1 Li at 1.93 Å, 1 Sn at 2.93 Å
O ×4 at 0.7235 0.2321 0.4289; neighbours 1 S at 1.45 Å, 1 Li at 1.86 Å, 1 Sn at 2.63 Å
O ×4 at 0.4979 0.2475 0.1732; neighbours 1 S at 1.49 Å, 1 Li at 1.99 Å, 1 Sn at 2.40 Å
O ×4 at 0.2888 0.1016 0.0339; neighbours 1 S at 1.51 Å, 1 Sn at 2.12 Å
O ×4 at 0.0992 0.5014 0.7838; neighbours 1 S at 1.48 Å, 1 Sn at 2.21 Å
Volume 251.1 Å³ per formula unit, formation energy -28.45 eV per formula unit

---

### LiTiS2O2
Space group C2/m (No. 12), 12 atoms in the conventional cell
Cell: a = 5.808 Å, b = 3.493 Å, c = 9.732 Å, β = 97.87 °
Li ×2 at 0.0000 0.0000 0.5000; neighbours 4 O at 1.87 Å
Ti ×2 at 0.0000 0.0000 0.0000; neighbours 6 S at 2.40–2.43 Å
S ×4 at 0.3020 0.0000 0.8547; neighbours 3 Ti at 2.40–2.43 Å
O ×4 at 0.4280 0.0000 0.4389; neighbours 1 O at 1.36 Å, 2 Li at 1.87 Å
Volume 97.8 Å³ per formula unit, formation energy -6.75 eV per formula unit

---

### Li2TiS2O
Space group P2_1/c (No. 14), 24 atoms in the conventional cell
Cell: a = 6.348 Å, b = 12.434 Å, c = 5.490 Å, β = 113.95 °
Li ×4 at 0.2948 0.5564 0.6775; neighbours 1 O at 2.03 Å, 4 S at 2.52–2.73 Å
Li ×4 at 0.0944 0.1402 0.5481; neighbours 5 S at 2.51–2.81 Å
Ti ×4 at 0.4820 0.3195 0.6375; neighbours 2 O at 1.84 Å, 2 S at 2.21 Å
S ×4 at 0.2911 0.9517 0.6336; neighbours 1 Ti at 2.21 Å, 4 Li at 2.51–2.73 Å
S ×4 at 0.1155 0.3569 0.5463; neighbours 1 Ti at 2.22 Å, 5 Li at 2.62–2.81 Å
O ×4 at 0.4688 0.6931 0.6719; neighbours 2 Ti at 1.84 Å, 1 Li at 2.03 Å
Volume 99.0 Å³ per formula unit, formation energy -11.36 eV per formula unit

---

### Li6Ti2S6O
Space group P2_1/c (No. 14), 60 atoms in the conventional cell
Cell: a = 11.013 Å, b = 8.996 Å, c = 11.782 Å, β = 110.83 °
Li ×4 at 0.5147 0.8758 0.6202; neighbours 4 S at 2.45–2.55 Å
Li ×4 at 0.3923 0.9562 0.8651; neighbours 5 S at 2.42–2.84 Å
Li ×4 at 0.3222 0.2419 0.5752; neighbours 4 S at 2.46–2.74 Å
Li ×4 at 0.2190 0.6503 0.9205; neighbours 1 O at 2.26 Å, 4 S at 2.46–2.79 Å
Li ×4 at 0.1158 0.0333 0.6356; neighbours 4 S at 2.45–2.58 Å
Li ×4 at 0.0073 0.6342 0.5874; neighbours 1 O at 1.98 Å, 3 S at 2.47–2.67 Å
Ti ×4 at 0.3185 0.6421 0.7047; neighbours 1 O at 1.87 Å, 3 S at 2.23–2.25 Å
Ti ×4 at 0.1254 0.3847 0.7522; neighbours 1 O at 1.86 Å, 3 S at 2.22–2.24 Å
S ×4 at 0.4545 0.6491 0.8988; neighbours 1 Ti at 2.25 Å, 5 Li at 2.46–2.84 Å
S ×4 at 0.3780 0.5068 0.5749; neighbours 1 Ti at 2.23 Å, 3 Li at 2.42–2.55 Å
S ×4 at 0.3030 0.8789 0.6456; neighbours 1 Ti at 2.23 Å, 4 Li at 2.45–2.52 Å
S ×4 at 0.2840 0.2196 0.7702; neighbours 1 Ti at 2.24 Å, 4 Li at 2.49–2.71 Å
S ×4 at 0.0932 0.3832 0.9296; neighbours 1 Ti at 2.24 Å, 5 Li at 2.47–2.79 Å
S ×4 at 0.9395 0.3510 0.5991; neighbours 1 Ti at 2.22 Å, 3 Li at 2.46–2.67 Å
O ×4 at 0.1659 0.5787 0.7253; neighbours 2 Ti at 1.86 Å, 2 Li at 1.98–2.26 Å
Volume 272.8 Å³ per formula unit, formation energy -24.20 eV per formula unit